Lowest-energy products of mixtures of solids, 0 K (computed, machine-learned potential)

NdN + HoN: no products of lower energy found
3 PdF2 + 2 V → 3 Pd + 2 VF3   -1363 ± 20 kJ/mol
B2O3 + 2 Na2O → Na4B2O5   -389 ± 18 kJ/mol
3 CuO + 2 Tm → 3 Cu + Tm2O3   -1435 ± 15 kJ/mol